Relaxed crystal structures (computed, machine-learned potential, ±0.7 kcal/mol per atom)

MgMo3Se4S2
Space group P1 (No. 1), 10 atoms in the conventional cell
Cell: a = 3.237 Å, b = 3.238 Å, c = 32.664 Å, α = 90.06 °, β = 92.60 °, γ = 119.99 °
Mg ×1 at 0.1618 0.0779 0.5498; neighbours 1 S at 2.66 Å, 1 Se at 2.83 Å
Mo ×1 at 0.3606 0.1831 0.8711; neighbours 6 Se at 2.51 Å
Mo ×1 at 0.4112 0.7078 0.4112; neighbours 6 Se at 2.51 Å
Mo ×1 at 0.9074 0.4496 0.6787; neighbours 6 S at 2.42 Å
Se ×1 at 0.0591 0.5329 0.9226; neighbours 3 Mo at 2.51 Å
Se ×1 at 0.1097 0.0576 0.4629; neighbours 3 Mo at 2.52 Å, 1 Mg at 2.83 Å
Se ×1 at 0.9954 0.5000 0.8197; neighbours 3 Mo at 2.51 Å
Se ×1 at 0.0461 0.0248 0.3598; neighbours 3 Mo at 2.51 Å
S ×1 at 0.2117 0.1012 0.6315; neighbours 3 Mo at 2.42 Å, 1 Mg at 2.66 Å
S ×1 at 0.2697 0.1312 0.7256; neighbours 3 Mo at 2.42 Å
Volume 296.1 Å³ per formula unit, formation energy -162 kcal/mol

MgMo3Se2S4
Space group P1 (No. 1), 10 atoms in the conventional cell
Cell: a = 3.194 Å, b = 3.194 Å, c = 32.125 Å, α = 87.22 °, β = 87.94 °, γ = 60.00 °
Mg ×1 at 0.8189 0.7228 0.7696; neighbours 1 S at 2.68 Å, 1 Se at 2.84 Å
Mo ×1 at 0.4650 0.3385 0.9015; neighbours 6 S at 2.40 Å
Mo ×1 at 0.8701 0.8619 0.4312; neighbours 6 S at 2.41 Å
Mo ×1 at 0.1747 0.1092 0.6280; neighbours 6 Se at 2.51 Å
Se ×1 at 0.8497 0.7975 0.5752; neighbours 3 Mo at 2.51 Å
Se ×1 at 0.8331 0.7542 0.6810; neighbours 3 Mo at 2.51 Å, 1 Mg at 2.84 Å
S ×1 at 0.7908 0.6522 0.9496; neighbours 3 Mo at 2.40 Å
S ×1 at 0.1959 0.1754 0.4795; neighbours 3 Mo at 2.41 Å
S ×1 at 0.8059 0.6916 0.8530; neighbours 3 Mo at 2.41 Å, 1 Mg at 2.68 Å
S ×1 at 0.2109 0.2150 0.3830; neighbours 3 Mo at 2.41 Å
Volume 283.5 Å³ per formula unit, formation energy -176 kcal/mol

MgMo3Se2S4
Space group Cm (No. 8), 20 atoms in the conventional cell
Cell: a = 5.540 Å, b = 3.199 Å, c = 21.076 Å, β = 90.04 °
Mg ×2 at 0.6420 0.0000 0.8467; neighbours 2 S at 2.68 Å
Mo ×2 at 0.8117 0.5000 0.0476; neighbours 6 S at 2.41 Å
Mo ×2 at 0.8086 0.5000 0.6458; neighbours 6 S at 2.41 Å
Mo ×2 at 0.6435 0.0000 0.3465; neighbours 6 Se at 2.50 Å
Se ×2 at 0.8104 0.5000 0.4267; neighbours 3 Mo at 2.50 Å
Se ×2 at 0.8100 0.5000 0.2662; neighbours 3 Mo at 2.50 Å
S ×2 at 0.6449 0.0000 0.9739; neighbours 3 Mo at 2.41 Å, 1 Mg at 2.68 Å
S ×2 at 0.6418 0.0000 0.5725; neighbours 3 Mo at 2.41 Å
S ×2 at 0.6453 0.0000 0.1209; neighbours 3 Mo at 2.41 Å
S ×2 at 0.6422 0.0000 0.7195; neighbours 3 Mo at 2.41 Å, 1 Mg at 2.68 Å
Volume 186.8 Å³ per formula unit, formation energy -183 kcal/mol

---

Relaxed crystal structure (±3 kJ/mol per atom)

### MgMo4Te4Se2S2
Space group P1 (No. 1), 13 atoms in the conventional cell
Cell: a = 3.359 Å, b = 3.360 Å, c = 39.428 Å, α = 89.06 °, β = 88.31 °, γ = 60.04 °
Mg ×1; neighbours 1 S at 2.64 Å, 1 Te at 3.11 Å
Te ×1; neighbours 3 Mo at 2.69 Å
Te ×1; neighbours 3 Mo at 2.69 Å
Te ×1; neighbours 3 Mo at 2.69 Å
Te ×1; neighbours 3 Mo at 2.69 Å, 1 Mg at 3.11 Å
Mo ×1; neighbours 6 Se at 2.54 Å
Mo ×1; neighbours 6 S at 2.44 Å
Mo ×1; neighbours 6 Te at 2.69 Å, 6 Mo at 3.36 Å
Mo ×1; neighbours 6 Te at 2.69 Å, 6 Mo at 3.36 Å
Se ×1; neighbours 3 Mo at 2.54 Å
Se ×1; neighbours 3 Mo at 2.54 Å
S ×1; neighbours 3 Mo at 2.45 Å
S ×1; neighbours 3 Mo at 2.44 Å, 1 Mg at 2.64 Å
Volume 385.4 Å³ per formula unit, formation energy -593 kJ/mol